Crystal structures (computed, ±3 kJ/mol per atom)

### TlMo2P3O12
Space group Pbcm (No. 57), 72 atoms in the conventional cell
Cell: a = 8.830 Å, b = 9.262 Å, c = 12.263 Å
Tl ×4 at 0.8234 0.6670 0.2500; neighbours 5 O at 2.81–3.00 Å
Mo ×8 at 0.7526 0.4709 0.8987; neighbours 6 O at 1.85–2.06 Å
P ×8 at 0.4070 0.8613 0.3702; neighbours 4 O at 1.50–1.60 Å
P ×4 at 0.9735 0.7500 0.5000; neighbours 4 O at 1.53 Å
O ×4 at 0.6424 0.0903 0.7500; neighbours 2 P at 1.60 Å, 1 Tl at 2.87 Å
O ×8 at 0.0674 0.6613 0.4198; neighbours 1 P at 1.53 Å, 1 Mo at 2.02 Å, 1 Tl at 3.00 Å
O ×8 at 0.4280 0.3949 0.3846; neighbours 1 P at 1.50 Å, 1 Mo at 2.03 Å
O ×8 at 0.6132 0.2998 0.6214; neighbours 1 P at 1.51 Å, 1 Mo at 2.02 Å
O ×4 at 0.2151 0.5182 0.2500; neighbours 2 Mo at 1.85 Å
O ×8 at 0.1253 0.3483 0.0705; neighbours 1 P at 1.53 Å, 1 Mo at 2.03 Å, 1 Tl at 2.81 Å
O ×8 at 0.2986 0.5491 0.9384; neighbours 1 P at 1.52 Å, 1 Mo at 2.06 Å
Volume 250.7 Å³ per formula unit, formation energy -3812 kJ/mol

### BaNiCeEuO6
Space group F-43m (No. 216), 40 atoms in the conventional cell
Cell: a = 8.110 Å
Ba ×4 at 0.2500 0.7500 0.2500; neighbours 12 O at 2.87 Å
Ce ×4 at 0.5000 0.5000 0.0000; neighbours 6 O at 2.17 Å
Eu ×4 at 0.2500 0.7500 0.7500; neighbours 12 O at 2.87 Å
Ni ×4 at 0.0000 0.0000 0.5000; neighbours 6 O at 1.88 Å
O ×24 at 0.2679 0.5000 0.5000; neighbours 1 Ni at 1.88 Å, 1 Ce at 2.17 Å, 2 Eu at 2.87 Å, 2 Ba at 2.87 Å
Volume 133.3 Å³ per formula unit, formation energy -2577 kJ/mol